## Ho3Ni2 polymorphs (computed, ±0.8 kcal/mol)

1) C2/m, 108.2 Å³ per formula unit, relative energy 0.0 kcal/mol; a = 13.242 Å, b = 3.616 Å, c = 9.415 Å, β = 106.3 °
   Ho (0.867, 0.000, 0.002): 7 Ni at 2.80–3.04 Å, 10 Ho at 3.46–4.28 Å
   Ho (0.597, 0.000, 0.672): 3 Ni at 2.74–2.77 Å, 11 Ho at 3.48–4.03 Å
   Ho (0.856, 0.000, 0.630): 5 Ni at 2.78–3.65 Å, 11 Ho at 3.46–4.28 Å
   Ni (0.965, 0.500, 0.855): 2 Ni at 2.63–2.65 Å, 7 Ho at 2.77–2.89 Å
   Ni (0.757, 0.500, 0.771): 1 Ni at 2.65 Å, 8 Ho at 2.74–3.65 Å
2) R-3, 107.4 Å³ per formula unit, relative energy 0.9 kcal/mol; a = 8.456 Å, c = 15.612 Å
   Ho (0.667, 0.333, 0.333): 6 Ni at 2.90 Å, 8 Ho at 3.26–3.36 Å
   Ho (0.000, 0.000, 0.791): 6 Ni at 2.74–2.93 Å, 10 Ho at 3.26–3.80 Å
   Ho (0.746, 0.763, 0.593): 5 Ni at 2.81–3.25 Å, 11 Ho at 3.36–3.91 Å
   Ni (0.583, 0.978, 0.564): 1 Ni at 2.58 Å, 8 Ho at 2.74–3.25 Å

* * *

## Ho3Zr polymorphs (±0.6 kcal/mol)

A) Pm-3m, 111.1 Å³ per formula unit, relative energy 0.2 kcal/mol
   Ho: 4 Zr at 3.40 Å, 8 Ho at 3.40 Å
   Zr: 12 Ho at 3.40 Å

B) I4/mmm, 111.2 Å³ per formula unit, relative energy 0.0 kcal/mol
   Ho: 4 Zr at 3.40 Å, 8 Ho at 3.40 Å
   Ho: 8 Ho at 3.40 Å, 4 Zr at 3.40 Å
   Zr: 12 Ho at 3.40 Å

* * *

## Ho5Bi3 polymorphs (±5 kJ/mol)

a) Pnma, 223.7 Å³ per formula unit, relative energy 0.0 kJ/mol
   Ho: 5 Bi at 3.08–3.31 Å, 12 Ho at 3.43–4.70 Å
   Ho: 5 Bi at 3.05–3.45 Å, 10 Ho at 3.29–4.64 Å
   Ho: 5 Bi at 3.12–3.18 Å, 10 Ho at 3.29–4.71 Å
   Ho: 6 Bi at 3.06–3.36 Å, 12 Ho at 3.47–4.70 Å
   Bi: 8 Ho at 3.05–3.32 Å
   Bi: 9 Ho at 3.16–3.45 Å
b) Pnma, 224.3 Å³ per formula unit, relative energy 5.1 kJ/mol
   Ho: 5 Bi at 3.04–3.52 Å, 10 Ho at 3.28–4.52 Å
   Ho: 6 Bi at 3.08–3.38 Å, 12 Ho at 3.50–4.69 Å
   Ho: 5 Bi at 3.09–3.18 Å, 10 Ho at 3.28–4.70 Å
   Ho: 5 Bi at 3.04–3.32 Å, 12 Ho at 3.42–4.69 Å
   Bi: 8 Ho at 3.04–3.38 Å
   Bi: 9 Ho at 3.16–3.52 Å

* * *

## Ho5Ga3 polymorphs

a) P4/ncc, 197.3 Å³ per formula unit, relative energy 0.0 kJ/mol; a = 7.530 Å, c = 13.922 Å; origin choice 2
   Ho (0.250, 0.250, 0.757): 6 Ga at 2.99–3.61 Å, 8 Ho at 3.45–3.50 Å
   Ho (0.923, 0.415, 0.602): 5 Ga at 3.01–3.16 Å, 11 Ho at 3.33–4.11 Å
   Ga (0.250, 0.250, 0.497): 10 Ho at 3.12–3.61 Å
   Ga (0.127, 0.627, 0.750): 1 Ga at 2.62 Å, 8 Ho at 2.99–3.05 Å
b) P-1, 198.7 Å³ per formula unit, relative energy 7.3 kJ/mol; a = 6.382 Å, b = 8.468 Å, c = 8.479 Å, α = 119.8 °, β = 90.7 °, γ = 90.1 °
   Ho (0.769, 0.993, 0.759): 5 Ga at 2.99–3.89 Å, 10 Ho at 3.51–4.00 Å
   Ho (0.728, 0.230, 0.235): 4 Ga at 2.98–3.08 Å, 10 Ho at 3.52–3.91 Å
   Ho (0.001, 0.363, 0.657): 6 Ga at 2.98–3.18 Å, 9 Ho at 3.24–4.31 Å
   Ho (0.244, 0.251, 0.002): 5 Ga at 2.99–3.54 Å, 10 Ho at 3.47–4.00 Å
   Ho (0.501, 0.303, 0.672): 6 Ga at 2.97–3.19 Å, 9 Ho at 3.24–4.47 Å
   Ga (0.309, 0.409, 0.407): 1 Ga at 2.88 Å, 8 Ho at 3.00–3.09 Å
   Ga (0.764, 0.397, 0.999): 9 Ho at 2.97–3.54 Å
   Ga (0.199, 0.002, 0.595): 1 Ga at 2.98 Å, 9 Ho at 2.99–3.89 Å

* * *

## Ho5Ir3 polymorphs

1) P6_3/mcm, 178.0 Å³ per formula unit, energy above the lowest 25.4 kJ/mol; a = 8.209 Å, c = 6.100 Å
   Ho (0.667, 0.333, 0.000): 6 Ir at 2.96 Å, 11 Ho at 3.05–4.74 Å
   Ho (0.742, 0.742, 0.750): 5 Ir at 2.83–3.24 Å, 10 Ho at 3.45–3.71 Å
   Ir (0.391, 0.391, 0.750): 9 Ho at 2.83–3.24 Å

2) P4/ncc, 180.2 Å³ per formula unit, energy above the lowest 0.0 kJ/mol; a = 10.777 Å, c = 6.207 Å; origin choice 2
   Ho (0.837, 0.541, 0.873): 5 Ir at 2.86–3.08 Å, 10 Ho at 3.36–4.01 Å
   Ho (0.750, 0.250, 0.000): 4 Ir at 2.82 Å, 10 Ho at 3.10–4.01 Å
   Ir (0.904, 0.096, 0.750): 8 Ho at 2.82–3.08 Å
   Ir (0.750, 0.750, 0.618): 8 Ho at 2.88–2.91 Å, 2 Ir at 3.10 Å

* * *

## Ho5Tl3 polymorphs (±7 meV/atom)

1) I4/mcm, 221.7 Å³ per formula unit, energy above the lowest 15 meV/atom; a = 7.974 Å, c = 13.949 Å
   Ho (0.661, 0.161, 0.152): 5 Tl at 3.13–3.29 Å, 11 Ho at 3.39–4.25 Å
   Ho (0.500, 0.500, 0.000): 6 Tl at 3.10–3.49 Å, 8 Ho at 3.67 Å
   Tl (0.635, 0.135, 0.500): 1 Tl at 3.05 Å, 8 Ho at 3.10–3.18 Å
   Tl (0.500, 0.500, 0.250): 10 Ho at 3.29–3.49 Å
2) P6_3/mcm, 223.6 Å³ per formula unit, energy above the lowest 0 meV/atom; a = 8.911 Å, c = 6.504 Å
   Ho (0.667, 0.333, 0.500): 6 Tl at 3.17 Å, 8 Ho at 3.25–3.83 Å
   Ho (0.761, 0.761, 0.250): 5 Tl at 3.10–3.55 Å, 10 Ho at 3.70–3.89 Å
   Tl (0.399, 0.399, 0.250): 9 Ho at 3.10–3.55 Å